Relaxed crystal structures (computed, ±0.05 eV per atom)

HfN
Space group Pm-3m (No. 221), 2 atoms in the conventional cell
Cell: a = 2.797 Å
Hf ×1 at 0.0000 0.0000 0.0000; neighbours 8 N at 2.42 Å
N ×1 at 0.5000 0.5000 0.5000; neighbours 8 Hf at 2.42 Å
Volume 21.9 Å³ per formula unit, formation energy -1.68 eV per formula unit
Same arrangement of atoms: CdN, CsH, CeS, TlS

Hf3N2
Space group R-3m (No. 166), 15 atoms in the conventional cell
Cell: a = 3.203 Å, c = 23.290 Å
Hf ×6 at 0.0000 0.0000 0.7794; neighbours 3 N at 2.29 Å
Hf ×3 at 0.0000 0.0000 0.0000; neighbours 6 N at 2.25 Å
N ×6 at 0.6667 0.3333 0.9452; neighbours 6 Hf at 2.25–2.29 Å
Volume 69.0 Å³ per formula unit, formation energy -7.86 eV per formula unit
Same arrangement of atoms: As2Te3

HfN
Space group F-43m (No. 216), 8 atoms in the conventional cell
Cell: a = 4.891 Å
Hf ×4 at 0.0000 0.5000 0.5000; neighbours 4 N at 2.12 Å
N ×4 at 0.2500 0.2500 0.7500; neighbours 4 Hf at 2.12 Å
Volume 29.2 Å³ per formula unit, formation energy -3.00 eV per formula unit
Same arrangement of atoms: MnO, TlN, BBi, MgTe

HfN
Space group Fm-3m (No. 225), 8 atoms in the conventional cell
Cell: a = 4.516 Å
Hf ×4 at 0.0000 0.0000 0.0000; neighbours 6 N at 2.26 Å
N ×4 at 0.0000 0.5000 0.0000; neighbours 6 Hf at 2.26 Å
Volume 23.0 Å³ per formula unit, formation energy -3.70 eV per formula unit
Same arrangement of atoms: SrSe, UO, HgSe, KS

Hf3N2
Space group R3m (No. 160), 15 atoms in the conventional cell
Cell: a = 3.181 Å, c = 23.673 Å
Hf ×3 at 0.6667 0.3333 0.3341; neighbours 3 N at 2.25 Å
Hf ×3 at 0.6667 0.3333 0.5563; neighbours 6 N at 2.27–2.30 Å
Hf ×3 at 0.3333 0.6667 0.4440; neighbours 3 N at 2.23 Å
N ×3 at 0.0000 0.0000 0.6126; neighbours 6 Hf at 2.25–2.27 Å
N ×3 at 0.0000 0.0000 0.4975; neighbours 6 Hf at 2.23–2.30 Å
Volume 69.2 Å³ per formula unit, formation energy -7.37 eV per formula unit

HfN2
Space group P-6m2 (No. 187), 3 atoms in the conventional cell
Cell: a = 3.238 Å, c = 3.806 Å
Hf ×1 at 0.6667 0.3333 0.0000; neighbours 6 N at 2.21 Å
N ×2 at 0.0000 0.0000 0.3096; neighbours 1 N at 1.45 Å, 3 Hf at 2.21 Å
Volume 34.6 Å³ per formula unit, formation energy -2.07 eV per formula unit

HfN2
Space group Pa-3 (No. 205), 12 atoms in the conventional cell
Cell: a = 5.107 Å
Hf ×4 at 0.5000 0.5000 0.0000; neighbours 12 N at 2.20–3.06 Å
N ×8 at 0.0868 0.9132 0.4132; neighbours 1 N at 1.54 Å, 6 Hf at 2.20–3.06 Å
Volume 33.3 Å³ per formula unit, formation energy -2.45 eV per formula unit

Hf3N4
Space group R-3m (No. 166), 21 atoms in the conventional cell
Cell: a = 3.396 Å, c = 25.107 Å
Hf ×6 at 0.3333 0.6667 0.4447; neighbours 7 N at 2.03–2.57 Å
Hf ×3 at 0.3333 0.6667 0.6667; neighbours 6 N at 2.26 Å
N ×6 at 0.0000 0.0000 0.3783; neighbours 6 Hf at 2.26–2.57 Å
N ×6 at 0.6667 0.3333 0.4656; neighbours 4 Hf at 2.03–2.25 Å
Volume 83.6 Å³ per formula unit, formation energy -11.80 eV per formula unit
Same arrangement of atoms: Th3N4, Zr3N4, Cu4Se3

---

### Hf2N
Space group P4_2/mnm (No. 136), 6 atoms in the conventional cell
Cell: a = 5.320 Å, c = 3.243 Å
Hf ×4 at 0.7953 0.7953 0.0000
N ×2 at 0.5000 0.5000 0.0000
Volume 45.9 Å³ per formula unit, formation energy -3.94 eV per formula unit

### Hf4N3
Space group R3m (No. 160), 21 atoms in the conventional cell
Cell: a = 3.180 Å, c = 31.582 Å
Hf ×3 at 0.6667 0.3333 0.7077
Hf ×3 at 0.6667 0.3333 0.9582
Hf ×3 at 0.3333 0.6667 0.8758
Hf ×3 at 0.0000 0.0000 0.7937
N ×3 at 0.6667 0.3333 0.8325
N ×3 at 0.0000 0.0000 0.9982
N ×3 at 0.3333 0.6667 0.7522
Volume 92.2 Å³ per formula unit, formation energy -11.31 eV per formula unit

### Hf4N3
Space group I4/mmm (No. 139), 14 atoms in the conventional cell
Cell: a = 4.508 Å, c = 9.062 Å
Hf ×4 at 0.0000 0.0000 0.7589
Hf ×4 at 0.5000 0.0000 0.0000
N ×4 at 0.0000 0.5000 0.7500
N ×2 at 0.0000 0.0000 0.0000
Volume 92.1 Å³ per formula unit, formation energy -11.13 eV per formula unit